Crystal structure (calculated, from a machine-learned potential, ±0.7 kcal/mol per atom)

### SbOF
Space group P-42_1c (No. 114), 24 atoms in the conventional cell
Cell: a = 9.745 Å, c = 4.307 Å
Sb ×8 at 0.7393 0.5241 0.1308; neighbours 2 O at 1.93–1.98 Å, 1 F at 1.95 Å
O ×8 at 0.3850 0.6271 0.1920; neighbours 2 Sb at 1.93–1.98 Å
F ×8 at 0.1731 0.5651 0.7758; neighbours 1 Sb at 1.95 Å
Volume 51.1 Å³ per formula unit, formation energy -129 kcal/mol